## Crystal structures of Mg2Bi (calculated, from a machine-learned potential, ±7 meV/atom)

1) Pmmn, 74.9 Å³ per formula unit, energy above the lowest 148 meV/atom; a = 3.442 Å, b = 5.040 Å, c = 8.639 Å; origin choice 2
   Mg (0.250, 0.750, 0.719): 5 Bi at 3.12–3.14 Å, 6 Mg at 3.25–3.44 Å
   Mg (0.750, 0.750, 0.044): 10 Mg at 3.14–3.44 Å, 2 Bi at 3.20 Å
   Bi (0.250, 0.750, 0.356): 7 Mg at 3.12–3.20 Å, 2 Bi at 3.44 Å
2) R32, 75.3 Å³ per formula unit, energy above the lowest 190 meV/atom; a = 5.841 Å, c = 15.294 Å
   Mg (0.693, 0.027, 0.667): 4 Bi at 3.11–3.38 Å, 6 Mg at 3.16–3.25 Å
   Mg (0.667, 0.333, 0.833): 6 Mg at 3.16 Å, 6 Bi at 3.38 Å
   Bi (0.000, 0.000, 0.850): 9 Mg at 3.11–3.38 Å, 3 Bi at 3.41 Å
3) I4/mmm, 73.7 Å³ per formula unit, energy above the lowest 0 meV/atom; a = 4.439 Å, c = 14.956 Å
   Mg (0.000, 0.000, 0.842): 5 Bi at 2.96–3.15 Å, 4 Mg at 3.24 Å
   Mg (0.500, 0.000, 0.000): 4 Bi at 3.10 Å, 8 Mg at 3.14–3.24 Å
   Bi (0.500, 0.500, 0.856): 9 Mg at 2.96–3.15 Å
4) Pmmn, 73.7 Å³ per formula unit, energy above the lowest 0 meV/atom; a = 4.438 Å, b = 14.957 Å, c = 4.438 Å; origin choice 2
   Mg (0.750, 0.750, 0.752): 4 Bi at 3.10 Å, 8 Mg at 3.14–3.24 Å
   Mg (0.250, 0.908, 0.752): 5 Bi at 2.96–3.15 Å, 4 Mg at 3.24 Å
   Mg (0.250, 0.750, 0.252): 4 Bi at 3.10 Å, 8 Mg at 3.14–3.24 Å
   Bi (0.250, 0.106, 0.748): 9 Mg at 2.96–3.15 Å
5) Cmcm, 80.4 Å³ per formula unit, energy above the lowest 173 meV/atom; a = 3.370 Å, b = 18.640 Å, c = 5.118 Å
   Mg (0.500, 0.899, 0.250): 2 Bi at 2.98 Å, 8 Mg at 3.20–3.37 Å
   Mg (0.500, 0.545, 0.250): 2 Bi at 3.06 Å, 10 Mg at 3.07–3.37 Å
   Bi (0.000, 0.682, 0.250): 4 Mg at 2.98–3.06 Å, 2 Bi at 3.37 Å
6) P2_1/m, 75.6 Å³ per formula unit, energy above the lowest 50 meV/atom; a = 4.559 Å, b = 4.460 Å, c = 7.573 Å, β = 100.8 °
   Mg (0.183, 0.250, 0.166): 5 Bi at 3.03–3.29 Å, 4 Mg at 3.20–3.51 Å
   Mg (0.736, 0.250, 0.496): 4 Bi at 2.96–3.27 Å, 8 Mg at 3.10–3.51 Å
   Bi (0.278, 0.250, 0.781): 9 Mg at 2.96–3.29 Å